## Crystal structures (computed, ±3 kJ/mol per atom)

Tb9Sb5O5
Space group P4/n (No. 85), 38 atoms in the conventional cell
Cell: a = 9.831 Å, c = 8.813 Å
Tb ×8; neighbours 1 O at 2.26 Å, 5 Sb at 3.09–3.16 Å
Tb ×2; neighbours 1 O at 2.32 Å, 5 Sb at 3.13–3.14 Å
Tb ×8; neighbours 4 O at 2.19–2.44 Å, 4 Sb at 3.27–3.67 Å
Sb ×8; neighbours 8 Tb at 3.11–3.67 Å
Sb ×2; neighbours 9 Tb at 3.09–3.65 Å
O ×8; neighbours 4 Tb at 2.19–2.30 Å
O ×2; neighbours 5 Tb at 2.32–2.44 Å
Volume 425.8 Å³ per formula unit, formation energy -4467 kJ/mol

---

SbTe3O8
Space group P1 (No. 1), 48 atoms in the conventional cell
Cell: a = 9.465 Å, b = 9.614 Å, c = 9.943 Å, α = 110.63 °, β = 109.07 °, γ = 106.76 °
Sb ×1; neighbours 4 O at 2.07–2.45 Å
Sb ×1; neighbours 6 O at 1.94–2.00 Å
Sb ×1; neighbours 6 O at 1.95–1.99 Å
Sb ×1; neighbours 4 O at 2.06–2.29 Å
Te ×1; neighbours 3 O at 1.84–1.97 Å
Te ×1; neighbours 4 O at 1.87–2.26 Å
Te ×1; neighbours 4 O at 1.88–2.28 Å
Te ×1; neighbours 4 O at 1.86–2.09 Å
Te ×1; neighbours 5 O at 1.90–2.38 Å
Te ×1; neighbours 4 O at 1.86–2.16 Å
Te ×1; neighbours 4 O at 1.89–2.30 Å
Te ×1; neighbours 4 O at 1.90–2.32 Å
Te ×1; neighbours 4 O at 1.85–2.37 Å
Te ×1; neighbours 4 O at 1.88–2.16 Å
Te ×1; neighbours 4 O at 1.87–2.15 Å
Te ×1; neighbours 3 O at 1.84–1.95 Å
O ×1; neighbours 2 Te at 1.91–2.09 Å
O ×1; neighbours 3 Te at 2.04–2.26 Å
O ×1; neighbours 2 Te at 1.97 Å
O ×1; neighbours 3 Te at 2.05–2.28 Å
O ×1; neighbours 3 Te at 1.93–2.32 Å
O ×1; neighbours 3 Te at 1.94–2.38 Å
O ×1; neighbours 3 Te at 1.97–2.30 Å
O ×1; neighbours 2 Te at 1.97–2.00 Å
O ×1; neighbours 1 Sb at 1.94 Å, 1 Te at 1.98 Å
O ×1; neighbours 1 Te at 1.91 Å, 1 Sb at 1.96 Å
O ×1; neighbours 1 Te at 1.85 Å, 1 Sb at 2.45 Å
O ×1; neighbours 1 Te at 1.87 Å, 1 Sb at 2.12 Å
O ×1; neighbours 2 Te at 1.89–2.37 Å
O ×1; neighbours 1 Te at 1.88 Å, 1 Sb at 2.08 Å
O ×1; neighbours 1 Te at 1.84 Å, 1 Sb at 2.29 Å
O ×1; neighbours 1 Te at 1.91 Å, 1 Sb at 2.07 Å
O ×1; neighbours 1 Te at 1.89 Å, 1 Sb at 1.99 Å
O ×1; neighbours 1 Te at 1.84 Å
O ×1; neighbours 1 Te at 1.95 Å, 1 Sb at 1.96 Å
O ×1; neighbours 1 Te at 1.87 Å, 1 Sb at 2.07 Å
O ×1; neighbours 1 Te at 1.89 Å, 1 Sb at 1.96 Å
O ×1; neighbours 1 Te at 1.95 Å, 1 Sb at 1.95 Å
O ×1; neighbours 1 Te at 1.88 Å, 1 Sb at 1.98 Å
O ×1; neighbours 1 Te at 1.90 Å, 1 Sb at 2.00 Å
O ×1; neighbours 1 Te at 1.93 Å, 1 Sb at 1.98 Å
O ×1; neighbours 1 Te at 1.88 Å, 1 Sb at 1.99 Å
O ×1; neighbours 1 Te at 1.89 Å, 1 Sb at 1.98 Å
O ×1; neighbours 1 Te at 1.90 Å, 1 Sb at 1.98 Å
O ×1; neighbours 1 Te at 1.91 Å, 1 Sb at 2.06 Å
O ×1; neighbours 2 Te at 1.90–2.30 Å
O ×1; neighbours 1 Te at 1.86 Å
O ×1; neighbours 1 Te at 1.86 Å, 1 Sb at 2.12 Å
Volume 178.1 Å³ per formula unit, formation energy -1394 kJ/mol

---

Sb2Te2O9
Space group P2_1/c (No. 14), 104 atoms in the conventional cell
Cell: a = 20.458 Å, b = 5.053 Å, c = 14.126 Å, β = 103.23 °
Sb ×4; neighbours 6 O at 1.93–2.02 Å
Sb ×4; neighbours 6 O at 1.90–2.27 Å
Sb ×4; neighbours 6 O at 1.94–2.00 Å
Sb ×4; neighbours 5 O at 1.89–2.03 Å
Te ×4; neighbours 4 O at 1.82–2.09 Å
Te ×4; neighbours 5 O at 1.90–2.36 Å
Te ×4; neighbours 3 O at 1.86–1.91 Å
Te ×4; neighbours 4 O at 1.87–2.34 Å
O ×4; neighbours 2 Te at 2.00–2.26 Å, 1 Sb at 2.03 Å
O ×4; neighbours 1 Sb at 1.89 Å, 1 Te at 2.09 Å
O ×4; neighbours 2 Sb at 1.95 Å
O ×4; neighbours 2 Te at 1.82–2.34 Å
O ×4; neighbours 1 Te at 1.90 Å, 1 Sb at 1.94 Å
O ×4; neighbours 1 Te at 1.86 Å, 1 Sb at 1.98 Å
O ×4; neighbours 1 Sb at 1.92 Å, 1 Te at 1.94 Å
O ×4; neighbours 1 Te at 1.90 Å, 1 Sb at 1.99 Å
O ×4; neighbours 2 Sb at 1.89–1.95 Å
O ×4; neighbours 1 Te at 1.87 Å, 1 Sb at 1.96 Å
O ×4; neighbours 2 Sb at 2.00 Å, 1 Te at 2.36 Å
O ×4; neighbours 1 Sb at 1.95 Å, 1 Te at 1.97 Å
O ×4; neighbours 1 Sb at 1.90 Å, 1 Te at 2.09 Å
O ×4; neighbours 1 Te at 1.91 Å, 1 Sb at 1.97 Å
O ×4; neighbours 1 Te at 1.91 Å, 1 Sb at 2.00 Å
O ×4; neighbours 2 Sb at 1.93 Å
O ×4; neighbours 1 Te at 1.98 Å, 2 Sb at 2.02–2.27 Å
O ×4; neighbours 2 Sb at 1.90–2.03 Å
Volume 177.7 Å³ per formula unit, formation energy -1598 kJ/mol

---

Ti5Sb5O17
Space group Pc (No. 7), 54 atoms in the conventional cell
Cell: a = 4.126 Å, b = 5.393 Å, c = 31.638 Å, β = 96.33 °
Ti ×2; neighbours 6 O at 1.91–2.27 Å
Ti ×2; neighbours 6 O at 1.76–2.38 Å
Ti ×2; neighbours 6 O at 1.75–2.40 Å
Ti ×2; neighbours 6 O at 1.76–2.39 Å
Ti ×2; neighbours 6 O at 1.75–2.39 Å
Sb ×2; neighbours 4 O at 2.08–2.15 Å
Sb ×2; neighbours 3 O at 2.03–2.05 Å
Sb ×2; neighbours 4 O at 2.04–2.37 Å
Sb ×2; neighbours 4 O at 2.05–2.15 Å
Sb ×2; neighbours 5 O at 2.04–2.34 Å
O ×2; neighbours 2 Ti at 1.75–2.39 Å, 1 Sb at 2.34 Å
O ×2; neighbours 2 Ti at 1.90–2.09 Å, 1 Sb at 2.11 Å
O ×2; neighbours 2 Ti at 1.95–2.07 Å, 1 Sb at 2.05 Å
O ×2; neighbours 2 Ti at 1.98–1.99 Å, 1 Sb at 2.04 Å
O ×2; neighbours 2 Ti at 1.88–1.99 Å, 1 Sb at 2.17 Å
O ×2; neighbours 1 Ti at 2.02 Å, 2 Sb at 2.05–2.14 Å
O ×2; neighbours 1 Ti at 2.00 Å, 2 Sb at 2.08–2.09 Å
O ×2; neighbours 2 Ti at 1.88–2.14 Å, 1 Sb at 2.03 Å
O ×2; neighbours 2 Ti at 1.90–2.10 Å, 1 Sb at 2.04 Å
O ×2; neighbours 1 Sb at 2.04 Å, 2 Ti at 2.05–2.07 Å
O ×2; neighbours 2 Ti at 1.92–2.04 Å, 1 Sb at 2.13 Å
O ×2; neighbours 1 Ti at 1.95 Å, 2 Sb at 2.09–2.15 Å
O ×2; neighbours 1 Ti at 1.92 Å, 2 Sb at 2.14 Å
O ×2; neighbours 2 Ti at 1.91–2.27 Å, 1 Sb at 2.05 Å
O ×2; neighbours 2 Ti at 1.76–2.38 Å
O ×2; neighbours 2 Ti at 1.75–2.40 Å, 1 Sb at 2.37 Å
O ×2; neighbours 2 Ti at 1.76–2.39 Å, 1 Sb at 2.32 Å
Volume 349.9 Å³ per formula unit, formation energy -6139 kJ/mol

---

Zn2TiSbO6
Space group P2_1/m (No. 11), 20 atoms in the conventional cell
Cell: a = 5.229 Å, b = 7.601 Å, c = 5.262 Å, β = 90.65 °
Ti ×2; neighbours 6 O at 2.03–2.06 Å
Zn ×2; neighbours 4 O at 2.01–2.08 Å
Zn ×2; neighbours 4 O at 1.99–2.19 Å
Sb ×2; neighbours 6 O at 1.94–2.06 Å
O ×4; neighbours 1 Sb at 1.95 Å, 1 Zn at 2.01 Å, 1 Ti at 2.06 Å
O ×4; neighbours 1 Sb at 1.94 Å, 1 Zn at 2.00 Å, 1 Ti at 2.06 Å
O ×2; neighbours 2 Sb at 2.06 Å, 2 Zn at 2.08–2.19 Å
O ×2; neighbours 2 Zn at 1.99–2.05 Å, 2 Ti at 2.03 Å
Volume 104.6 Å³ per formula unit, formation energy -1991 kJ/mol

---

TlSb2O6
Space group Cm (No. 8), 36 atoms in the conventional cell
Cell: a = 12.590 Å, b = 7.153 Å, c = 7.204 Å, β = 124.91 °
Tl ×2; neighbours 6 O at 2.28–2.89 Å, 1 Tl at 2.78 Å
Tl ×2; neighbours 6 O at 2.28–2.90 Å, 1 Tl at 2.78 Å
Sb ×2; neighbours 6 O at 1.92–2.03 Å
Sb ×2; neighbours 6 O at 1.92–2.03 Å
Sb ×4; neighbours 6 O at 1.90–1.99 Å
O ×2; neighbours 2 Sb at 1.97 Å, 2 Tl at 2.48–2.50 Å
O ×4; neighbours 2 Sb at 1.99–2.03 Å, 1 Tl at 2.28 Å
O ×2; neighbours 2 Sb at 1.92 Å
O ×4; neighbours 2 Sb at 1.93–1.96 Å, 1 Tl at 2.82 Å
O ×4; neighbours 2 Sb at 1.94 Å, 1 Tl at 2.85 Å
O ×4; neighbours 2 Sb at 1.99–2.03 Å, 1 Tl at 2.28 Å
O ×2; neighbours 2 Sb at 1.93 Å
O ×2; neighbours 2 Sb at 1.90 Å, 2 Tl at 2.89–2.90 Å
Volume 133.0 Å³ per formula unit, formation energy -1148 kJ/mol

* * *

## Crystal structures (±0.04 eV per atom)

TlSbO3
Space group P-31c (No. 163), 20 atoms in the conventional cell
Cell: a = 5.296 Å, c = 14.252 Å
Tl ×4 at 0.6667 0.3333 0.9338; neighbours 3 O at 2.52 Å
Sb ×2 at 0.6667 0.3333 0.2500; neighbours 6 O at 1.99 Å
Sb ×2 at 0.0000 0.0000 0.2500; neighbours 6 O at 1.99 Å
O ×12 at 0.2860 0.3333 0.8272; neighbours 2 Sb at 1.99 Å, 1 Tl at 2.52 Å
Volume 86.6 Å³ per formula unit, formation energy -7.09 eV per formula unit

---

TlSbO3
Space group P6_322 (No. 182), 20 atoms in the conventional cell
Cell: a = 5.296 Å, c = 14.212 Å
Tl ×4 at 0.3333 0.6667 0.5655; neighbours 3 O at 2.52 Å
Sb ×2 at 0.6667 0.3333 0.7500; neighbours 6 O at 1.99 Å
Sb ×2 at 0.0000 0.0000 0.7500; neighbours 6 O at 1.99 Å
O ×12 at 0.0470 0.7135 0.3275; neighbours 2 Sb at 1.99 Å, 1 Tl at 2.52 Å
Volume 86.3 Å³ per formula unit, formation energy -7.09 eV per formula unit

---

TlWSbO6
Space group Ima2 (No. 46), 36 atoms in the conventional cell
Cell: a = 7.151 Å, b = 10.064 Å, c = 7.481 Å
Tl ×4 at 0.7500 0.8507 0.5861; neighbours 4 O at 2.78–3.08 Å
Sb ×4 at 0.0000 0.0000 0.9921; neighbours 6 O at 1.95–1.97 Å
W ×4 at 0.2500 0.7626 0.2755; neighbours 6 O at 1.76–2.23 Å
O ×4 at 0.2500 0.8189 0.4978; neighbours 2 W at 1.76–2.23 Å
O ×4 at 0.2500 0.4227 0.4866; neighbours 2 Sb at 1.95 Å, 2 Tl at 2.85–3.08 Å
O ×8 at 0.5625 0.1283 0.1798; neighbours 1 W at 1.87 Å, 1 Sb at 1.96 Å
O ×8 at 0.9367 0.1289 0.8041; neighbours 1 W at 1.91 Å, 1 Sb at 1.97 Å, 1 Tl at 2.78 Å
Volume 134.6 Å³ per formula unit, formation energy -16.12 eV per formula unit

---

Tm3Sb5O12
Space group I-43m (No. 217), 80 atoms in the conventional cell
Cell: a = 10.651 Å
Tm ×12 at 0.5000 0.0000 0.7500; neighbours 8 O at 2.21–2.54 Å
Sb ×8 at 0.2410 0.7590 0.7590; neighbours 3 O at 2.00 Å
Sb ×12 at 0.0000 0.2817 0.0000; neighbours 4 O at 1.95–2.20 Å
O ×24 at 0.3604 0.8407 0.6396; neighbours 2 Sb at 2.00–2.20 Å, 2 Tm at 2.54 Å
O ×24 at 0.3994 0.6006 0.1029; neighbours 1 Sb at 1.95 Å, 2 Tm at 2.21 Å
Volume 302.0 Å³ per formula unit, formation energy -49.86 eV per formula unit
Same arrangement of atoms: Gd3Sb5O12, Lu3Sb5O12, La3Sb5O12, Dy3Sb5O12

---

Tm2Sb2O7
Space group Ima2 (No. 46), 44 atoms in the conventional cell
Cell: a = 7.455 Å, b = 7.018 Å, c = 10.655 Å
Tm ×4 at 0.2500 0.7534 0.4736; neighbours 7 O at 2.21–2.39 Å
Tm ×4 at 0.0000 0.0000 0.2188; neighbours 8 O at 2.19–2.64 Å
Sb ×4 at 0.7500 0.7826 0.4866; neighbours 4 O at 1.99–2.43 Å
Sb ×4 at 0.0000 0.5000 0.2528; neighbours 6 O at 1.95–2.03 Å
O ×8 at 0.0306 0.2146 0.8786; neighbours 2 Sb at 2.03–2.06 Å, 2 Tm at 2.34–2.64 Å
O ×8 at 0.9717 0.2017 0.6283; neighbours 1 Sb at 1.95 Å, 2 Tm at 2.31–2.36 Å
O ×4 at 0.7500 0.0272 0.3250; neighbours 3 Tm at 2.19–2.21 Å, 1 Sb at 2.43 Å
O ×4 at 0.2500 0.5406 0.2983; neighbours 2 Sb at 1.95 Å, 1 Tm at 2.39 Å
O ×4 at 0.2500 0.4718 0.5687; neighbours 1 Sb at 1.99 Å, 3 Tm at 2.22–2.46 Å
Volume 139.4 Å³ per formula unit, formation energy -29.62 eV per formula unit

---

USb2O6
Space group C2/m (No. 12), 18 atoms in the conventional cell
Cell: a = 13.424 Å, b = 3.982 Å, c = 5.134 Å, β = 104.14 °
U ×2 at 0.0000 0.5000 0.0000; neighbours 8 O at 1.81–2.80 Å
Sb ×4 at 0.6921 0.5000 0.7419; neighbours 4 O at 1.95–2.15 Å
O ×4 at 0.5838 0.0000 0.3358; neighbours 1 U at 1.81 Å
O ×4 at 0.8037 0.5000 0.0974; neighbours 3 Sb at 2.06–2.15 Å, 1 U at 2.80 Å
O ×4 at 0.9310 0.0000 0.1221; neighbours 1 Sb at 1.95 Å, 2 U at 2.34 Å
Volume 133.1 Å³ per formula unit, formation energy -20.73 eV per formula unit